Relaxed crystal structures (computed, ±0.05 eV/atom)

### Na3V3H6O7
Space group P1 (No. 1), 19 atoms in the conventional cell
Cell: a = 5.086 Å, b = 5.925 Å, c = 7.346 Å, α = 97.27 °, β = 98.79 °, γ = 102.74 °
Na ×1 at 0.2599 0.0319 0.6159; neighbours 5 O at 2.41–2.71 Å
Na ×1 at 0.6019 0.5896 0.1978; neighbours 5 O at 2.24–2.68 Å
Na ×1 at 0.8599 0.4506 0.8013; neighbours 7 O at 2.33–2.87 Å
V ×1 at 0.0128 0.2688 0.1988; neighbours 3 O at 1.80–2.06 Å, 2 V at 2.44–2.71 Å
V ×1 at 0.1566 0.8747 0.0667; neighbours 3 O at 1.82–1.98 Å, 2 V at 2.45–2.71 Å
V ×1 at 0.7409 0.9830 0.9304; neighbours 3 O at 1.96–2.02 Å, 2 V at 2.44 Å
H ×1 at 0.2118 0.4309 0.5282; neighbours 1 O at 0.97 Å
H ×1 at 0.8038 0.5064 0.4975; neighbours 1 O at 0.99 Å
H ×1 at 0.3041 0.3051 0.9326; neighbours 1 O at 0.98 Å
H ×1 at 0.8337 0.1261 0.5917; neighbours 1 O at 0.98 Å
H ×1 at 0.7009 0.7380 0.5685; neighbours 1 O at 0.99 Å
H ×1 at 0.3737 0.5442 0.8532; neighbours 1 O at 0.99 Å
O ×1 at 0.1000 0.5577 0.1370; neighbours 2 V at 1.80–1.98 Å, 3 Na at 2.48–2.68 Å
O ×1 at 0.3463 0.8285 0.8808; neighbours 2 V at 1.82–1.97 Å, 2 Na at 2.45–2.87 Å
O ×1 at 0.7427 0.0257 0.6708; neighbours 1 H at 0.98 Å, 1 V at 1.96 Å, 3 Na at 2.44–2.71 Å
O ×1 at 0.8735 0.9412 0.1949; neighbours 3 V at 1.91–2.02 Å, 1 Na at 2.24 Å
O ×1 at 0.0279 0.3335 0.4825; neighbours 1 H at 0.97 Å, 1 V at 2.06 Å, 2 Na at 2.56–2.68 Å
O ×1 at 0.6433 0.5692 0.5160; neighbours 2 H at 0.99 Å, 2 Na at 2.34–2.47 Å
O ×1 at 0.4064 0.3846 0.8457; neighbours 2 H at 0.98 Å, 4 Na at 2.33–2.87 Å
Volume 210.4 Å³ per formula unit, formation energy -1.304 eV/atom

---

### Na2WH4O6
Space group Pbca (No. 61), 104 atoms in the conventional cell
Cell: a = 8.427 Å, b = 10.508 Å, c = 13.726 Å
Na ×8 at 0.3446 0.4957 0.9138; neighbours 6 O at 2.37–2.44 Å
Na ×8 at 0.7397 0.5488 0.8522; neighbours 5 O at 2.30–2.37 Å
H ×8 at 0.5574 0.3262 0.8324; neighbours 1 O at 0.98 Å
H ×8 at 0.5604 0.3920 0.7317; neighbours 1 O at 0.98 Å
H ×8 at 0.1207 0.6461 0.8270; neighbours 1 O at 0.98 Å
H ×8 at 0.2774 0.7191 0.8222; neighbours 1 O at 0.97 Å
W ×8 at 0.5133 0.8018 0.9774; neighbours 4 O at 1.77–1.79 Å
O ×8 at 0.4468 0.8230 0.1000; neighbours 1 W at 1.79 Å, 1 Na at 2.30 Å
O ×8 at 0.5570 0.6381 0.9587; neighbours 1 W at 1.78 Å, 3 Na at 2.32–2.41 Å
O ×8 at 0.6875 0.8931 0.9630; neighbours 1 W at 1.77 Å, 2 Na at 2.32–2.44 Å
O ×8 at 0.3685 0.8513 0.8897; neighbours 1 W at 1.79 Å, 1 Na at 2.37 Å
O ×8 at 0.5378 0.4077 0.8003; neighbours 2 H at 0.98 Å, 2 Na at 2.37–2.44 Å
O ×8 at 0.2273 0.6409 0.7995; neighbours 2 H at 0.97 Å, 2 Na at 2.30–2.40 Å
Volume 151.9 Å³ per formula unit, formation energy -1.758 eV/atom


Relaxed crystal structures (±5 kJ/mol per atom)

### Na2WH8O12
Space group P2_1/c (No. 14), 92 atoms in the conventional cell
Cell: a = 8.985 Å, b = 8.549 Å, c = 12.334 Å, β = 93.88 °
Na ×4 at 0.1632 0.1881 0.7177
Na ×4 at 0.3120 0.3451 0.4832
H ×4 at 0.4129 0.0809 0.6079
H ×4 at 0.2731 0.0130 0.5412
H ×4 at 0.4835 0.2205 0.8005
H ×4 at 0.3867 0.3649 0.8225
H ×4 at 0.0929 0.4086 0.8727
H ×4 at 0.0014 0.2876 0.9277
H ×4 at 0.0625 0.4586 0.6159
H ×4 at 0.2164 0.5193 0.6648
W ×4 at 0.2655 0.7702 0.8733
O ×4 at 0.1661 0.9210 0.7759
O ×4 at 0.1418 0.9558 0.8927
O ×4 at 0.3335 0.6629 0.7444
O ×4 at 0.3826 0.5785 0.8466
O ×4 at 0.4483 0.8916 0.8852
O ×4 at 0.4011 0.8344 0.9932
O ×4 at 0.9127 0.1321 0.6314
O ×4 at 0.8440 0.1577 0.5192
O ×4 at 0.3128 0.1051 0.5785
O ×4 at 0.3838 0.2519 0.8171
O ×4 at 0.0887 0.2969 0.8862
O ×4 at 0.1675 0.4321 0.6267
Volume 236.3 Å³ per formula unit, formation energy -2572 kJ/mol

### Na2ZnH4O4
Space group P2_1/c (No. 14), 44 atoms in the conventional cell
Cell: a = 7.797 Å, b = 6.428 Å, c = 10.950 Å, β = 130.07 °
Na ×4 at 0.0090 0.5598 0.7833
Na ×4 at 0.5150 0.7492 0.0080
Zn ×4 at 0.1826 0.7478 0.1324
H ×4 at 0.1851 0.5277 0.4728
H ×4 at 0.7881 0.8255 0.4505
H ×4 at 0.5491 0.5269 0.7360
H ×4 at 0.7334 0.6020 0.2738
O ×4 at 0.1834 0.6778 0.4619
O ×4 at 0.8704 0.7356 0.0552
O ×4 at 0.3243 0.4943 0.2597
O ×4 at 0.3267 0.5228 0.7897
Volume 105.0 Å³ per formula unit, formation energy -1579 kJ/mol